Polymorphs of CeAlO3 (computed, ±7 meV/atom)

1) I4/mcm, 52.9 Å³ per formula unit, relative energy 0 meV/atom; a = 5.289 Å, c = 7.560 Å
   Ce (0.500, 0.000, 0.250): 12 O at 2.49–2.84 Å
   Al (0.000, 0.000, 0.500): 6 O at 1.89 Å
   O (0.784, 0.284, 0.000): 2 Al at 1.89 Å, 4 Ce at 2.49–2.84 Å
   O (0.000, 0.000, 0.250): 2 Al at 1.89 Å, 4 Ce at 2.64 Å
2) Pm-3m, 52.5 Å³ per formula unit, relative energy 7 meV/atom; a = 3.745 Å
   Ce (0.000, 0.000, 0.000): 12 O at 2.65 Å
   Al (0.500, 0.500, 0.500): 6 O at 1.87 Å
   O (0.500, 0.000, 0.500): 2 Al at 1.87 Å, 4 Ce at 2.65 Å
3) Imma, 52.9 Å³ per formula unit, relative energy 0 meV/atom; a = 5.303 Å, b = 7.483 Å, c = 5.333 Å
   Ce (0.500, 0.250, 0.501): 12 O at 2.42–2.91 Å
   Al (0.500, 0.000, 0.000): 6 O at 1.89 Å
   O (0.000, 0.750, 0.547): 2 Al at 1.89 Å, 4 Ce at 2.42–2.91 Å
   O (0.250, 0.024, 0.750): 2 Al at 1.89 Å, 4 Ce at 2.52–2.79 Å
4) R-3c, 52.9 Å³ per formula unit, relative energy 0 meV/atom; a = 5.320 Å, c = 12.949 Å
   Ce (0.667, 0.333, 0.583): 12 O at 2.46–2.86 Å
   Al (0.667, 0.333, 0.333): 6 O at 1.89 Å
   O (0.538, 0.538, 0.250): 2 Al at 1.89 Å, 4 Ce at 2.46–2.86 Å

---

Polymorphs of CeAsO3 (±0.8 kcal/mol)

a) P2_1/m, 67.8 Å³ per formula unit, energy above the lowest 1.1 kcal/mol
   Ce: 9 O at 2.50–2.84 Å
   As: 3 O at 1.76 Å
   O: 1 As at 1.76 Å, 3 Ce at 2.50–2.84 Å

b) P2_1/c, 69.9 Å³ per formula unit, energy above the lowest 0.0 kcal/mol
   Ce: 8 to 9 O at 2.39–2.87 Å
   As: 3 O at 1.73–1.78 Å
   O: 1 As at 1.73–1.78 Å, 2 to 3 Ce at 2.39–2.87 Å

---

Polymorphs of CeAsS (±7 meV/atom)

a) Pnma, 67.5 Å³ per formula unit, relative energy 0 meV/atom
   Ce: 5 S at 2.87–2.92 Å, 4 As at 3.14–3.25 Å
   As: 2 As at 2.55 Å, 4 Ce at 3.14–3.25 Å
   S: 5 Ce at 2.87–2.92 Å

b) P2_1/m, 67.5 Å³ per formula unit, relative energy 0 meV/atom
   Ce: 5 S at 2.87–2.92 Å, 4 As at 3.14–3.25 Å
   As: 2 As at 2.55 Å, 4 Ce at 3.14–3.25 Å
   S: 5 Ce at 2.87–2.92 Å